Crystal structures (calculated, ±0.7 kcal/mol per atom)

### Nd2Si2O7
Space group P2_12_12_1 (No. 19), 44 atoms in the conventional cell
Cell: a = 5.328 Å, b = 8.553 Å, c = 12.890 Å
Nd ×4; neighbours 9 O at 2.23–3.30 Å
Nd ×4; neighbours 8 O at 2.34–2.68 Å
Si ×4; neighbours 4 O at 1.60–1.62 Å
Si ×4; neighbours 4 O at 1.60–1.64 Å
O ×4; neighbours 1 Si at 1.64 Å, 3 Nd at 2.48–2.56 Å
O ×4; neighbours 1 Si at 1.60 Å, 2 Nd at 2.23–2.46 Å
O ×4; neighbours 1 Si at 1.62 Å, 3 Nd at 2.43–2.68 Å
O ×4; neighbours 2 Si at 1.61 Å
O ×4; neighbours 1 Si at 1.60 Å, 3 Nd at 2.34–3.30 Å
O ×4; neighbours 1 Si at 1.64 Å, 3 Nd at 2.48–2.59 Å
O ×4; neighbours 1 Si at 1.62 Å, 3 Nd at 2.49–2.65 Å
Volume 146.8 Å³ per formula unit, formation energy -903 kcal/mol

---

### Nd2SiTeO4
Space group P2_1/c (No. 14), 32 atoms in the conventional cell
Cell: a = 9.751 Å, b = 6.396 Å, c = 8.638 Å, β = 94.60 °
Nd ×4; neighbours 4 O at 2.48–2.51 Å, 4 Te at 3.16–3.38 Å
Nd ×4; neighbours 8 O at 2.34–2.98 Å, 2 Te at 3.27–4.17 Å
Si ×4; neighbours 4 O at 1.61–1.64 Å
Te ×4; neighbours 6 Nd at 3.16–4.17 Å
O ×4; neighbours 1 Si at 1.64 Å, 3 Nd at 2.49–2.54 Å
O ×4; neighbours 1 Si at 1.61 Å, 3 Nd at 2.34–2.98 Å
O ×4; neighbours 1 Si at 1.62 Å, 3 Nd at 2.40–2.67 Å
O ×4; neighbours 1 Si at 1.63 Å, 3 Nd at 2.42–2.67 Å
Volume 134.2 Å³ per formula unit, formation energy -599 kcal/mol

---

### Nd2SiTeO4
Space group Pbcm (No. 57), 32 atoms in the conventional cell
Cell: a = 6.266 Å, b = 7.150 Å, c = 11.110 Å
Nd ×4; neighbours 6 O at 2.49–2.51 Å, 4 Te at 3.32–3.62 Å
Nd ×4; neighbours 6 O at 2.45–2.58 Å, 3 Te at 3.15–3.32 Å
Si ×4; neighbours 4 O at 1.63–1.64 Å
Te ×4; neighbours 7 Nd at 3.15–3.62 Å
O ×8; neighbours 1 Si at 1.63 Å, 3 Nd at 2.49–2.58 Å
O ×8; neighbours 1 Si at 1.64 Å, 3 Nd at 2.45–2.49 Å
Volume 124.4 Å³ per formula unit, formation energy -602 kcal/mol

---

### Nd4V5Si4O22
Space group P-1 (No. 2), 35 atoms in the conventional cell
Cell: a = 5.564 Å, b = 7.207 Å, c = 10.954 Å, α = 80.18 °, β = 89.84 °, γ = 67.60 °
Nd ×2; neighbours 10 O at 2.37–3.17 Å
Nd ×2; neighbours 9 O at 2.35–2.90 Å
V ×1; neighbours 6 O at 1.94–2.09 Å
V ×1; neighbours 6 O at 1.96–2.05 Å, 2 V at 2.78 Å
V ×1; neighbours 6 O at 1.95–1.98 Å, 2 V at 2.78 Å
V ×1; neighbours 6 O at 1.97–2.01 Å, 2 V at 2.78 Å
V ×1; neighbours 6 O at 1.97–2.04 Å, 2 V at 2.78 Å
Si ×2; neighbours 4 O at 1.58–1.64 Å
Si ×2; neighbours 4 O at 1.59–1.62 Å
O ×2; neighbours 2 Si at 1.61 Å, 1 Nd at 2.90 Å
O ×2; neighbours 1 Si at 1.63 Å, 1 V at 2.09 Å, 2 Nd at 2.48–2.74 Å
O ×2; neighbours 1 Si at 1.64 Å, 1 V at 2.04 Å, 2 Nd at 2.65–2.69 Å
O ×2; neighbours 1 Si at 1.58 Å, 2 Nd at 2.43–2.51 Å
O ×2; neighbours 1 Si at 1.59 Å, 1 V at 1.94 Å, 2 Nd at 2.76–3.17 Å
O ×2; neighbours 1 Si at 1.61 Å, 1 V at 2.05 Å, 2 Nd at 2.52–2.55 Å
O ×2; neighbours 1 Si at 1.62 Å, 1 V at 1.98 Å, 2 Nd at 2.46–2.47 Å
O ×2; neighbours 3 V at 1.95–1.98 Å, 1 Nd at 2.68 Å
O ×2; neighbours 3 V at 1.96–1.98 Å, 1 Nd at 2.49 Å
O ×2; neighbours 2 V at 1.97–2.04 Å, 2 Nd at 2.35–2.41 Å
O ×2; neighbours 2 V at 1.97–2.01 Å, 2 Nd at 2.37 Å
Volume 399.2 Å³ per formula unit, formation energy -2585 kcal/mol


Crystal structure

NdSmO2
Space group R-3m (No. 166), 12 atoms in the conventional cell
Cell: a = 3.488 Å, c = 17.146 Å
Nd ×3 at 0.3333 0.6667 0.1667; neighbours 6 O at 2.50 Å
Sm ×3 at 0.6667 0.3333 0.3333; neighbours 6 O at 2.44 Å
O ×6 at 0.0000 0.0000 0.2528; neighbours 3 Sm at 2.44 Å, 3 Nd at 2.50 Å
Volume 60.2 Å³ per formula unit, formation energy −288 kcal/mol